Isostructural K2LiSbE6, E = F, Br and I, Fm-3m (No. 225) (computed, ±0.03 eV per atom)

K2LiSbF6: a 8.393 Å; volume per formula unit 147.8 Å³; E–Li distance 2.03 Å; energy of formation −27.52 eV per formula unit. K2LiSbBr6: a 10.788 Å; volume per formula unit 313.9 Å³; E–Li distance 2.64 Å; energy of formation −13.62 eV per formula unit. K2LiSbI6: a 11.672 Å; volume per formula unit 397.5 Å³; E–Li distance 2.88 Å; energy of formation −10.08 eV per formula unit.